Relaxed crystal structures (computed, ±0.03 eV/atom)

Mn5O8
Space group R-3m (No. 166), 39 atoms in the conventional cell
Cell: a = 5.816 Å, c = 15.271 Å
Mn ×3 at 0.6667 0.3333 0.8333
Mn ×3 at 0.3333 0.6667 0.6667
Mn ×9 at 0.0000 0.5000 0.0000
O ×6 at 0.0000 0.0000 0.7302
O ×18 at 0.9727 0.4864 0.7335
Volume 149.1 Å³ per formula unit, formation energy -1.900 eV/atom

---

Mn5O8
Space group C2/m (No. 12), 26 atoms in the conventional cell
Cell: a = 10.342 Å, b = 5.716 Å, c = 4.846 Å, β = 109.55 °
Mn ×4 at 0.7214 0.0000 0.1562
Mn ×4 at 0.5000 0.2401 0.5000
Mn ×2 at 0.0000 0.0000 0.0000
O ×4 at 0.6061 0.0000 0.4354
O ×4 at 0.6027 0.5000 0.4076
O ×8 at 0.8895 0.7744 0.1027
Volume 135.0 Å³ per formula unit, formation energy -1.992 eV/atom

---

Relaxed crystal structures (±0.7 kcal/mol per atom)

### Mn3O4
Space group P2_1 (No. 4), 28 atoms in the conventional cell
Cell: a = 2.915 Å, b = 11.578 Å, c = 10.036 Å, β = 96.26 °
Mn ×2; neighbours 5 O at 1.86–2.07 Å
Mn ×2; neighbours 6 O at 1.91–2.26 Å
Mn ×2; neighbours 5 O at 1.90–2.21 Å
Mn ×2; neighbours 5 O at 1.94–2.08 Å, 2 Mn at 2.74–2.77 Å
Mn ×2; neighbours 6 O at 2.08–2.39 Å, 1 Mn at 2.74 Å
Mn ×2; neighbours 5 O at 2.08–2.25 Å, 1 Mn at 2.77 Å
O ×2; neighbours 4 Mn at 1.95–2.39 Å
O ×2; neighbours 4 Mn at 1.97–2.25 Å
O ×2; neighbours 4 Mn at 1.94–2.18 Å
O ×2; neighbours 3 Mn at 1.90–1.92 Å
O ×2; neighbours 4 Mn at 1.96–2.08 Å
O ×2; neighbours 5 Mn at 1.94–2.26 Å
O ×2; neighbours 4 Mn at 1.87–2.18 Å
O ×2; neighbours 4 Mn at 1.86–2.10 Å
Volume 84.2 Å³ per formula unit, formation energy -309 kcal/mol

---

### MnO2
Space group P-3m1 (No. 164), 3 atoms in the conventional cell
Cell: a = 2.853 Å, c = 4.453 Å
Mn ×1; neighbours 6 O at 1.90 Å
O ×2; neighbours 3 Mn at 1.90 Å
Volume 31.4 Å³ per formula unit, formation energy -122 kcal/mol